Lowest-energy products of mixtures of solids, 0 K (computed, from a machine-learned potential)

PdTe + Sn → PdSnTe
Formation energies (eV): PdTe −0.777; Sn 0.000; PdSnTe −1.514.
ΔE = 1×(−1.514) − 1×(−0.777) − 1×(0.000) ≈ −0.74 ± 0.12 eV

2 US3 + 2 ThS2 → Th2S5 + U2S5
Formation energies (eV): US3 −5.69; ThS2 −6.92; Th2S5 −14.07; U2S5 −11.20.
ΔE = 1×(−14.07) + 1×(−11.20) − 2×(−5.69) − 2×(−6.92) = −0.05 ± 0.3 eV